Relaxed crystal structures (calculated, ±5 kJ/mol per atom)

Li2Mn3H4P4O16
Space group P2_1/c (No. 14), 58 atoms in the conventional cell
Cell: a = 9.056 Å, b = 8.165 Å, c = 9.015 Å, β = 96.42 °
Li ×4 at 0.5776 0.3758 0.0874
Mn ×2 at 0.0000 0.5000 0.0000
Mn ×4 at 0.8572 0.1374 0.0059
P ×4 at 0.3110 0.5629 0.2128
P ×4 at 0.8861 0.7997 0.2122
H ×4 at 0.3772 0.0281 0.1614
H ×4 at 0.2362 0.0294 0.2459
O ×4 at 0.1785 0.6319 0.1121
O ×4 at 0.2932 0.9618 0.1800
O ×4 at 0.9457 0.9202 0.1058
O ×4 at 0.4463 0.5529 0.1312
O ×4 at 0.0119 0.2927 0.1423
O ×4 at 0.8505 0.6342 0.1436
O ×4 at 0.6670 0.1505 0.1371
O ×4 at 0.2694 0.3748 0.2476
Volume 331.2 Å³ per formula unit, formation energy -6279 kJ/mol

LiMnH10P3O14
Space group P-1 (No. 2), 58 atoms in the conventional cell
Cell: a = 7.227 Å, b = 9.778 Å, c = 9.866 Å, α = 62.19 °, β = 70.42 °, γ = 85.90 °
Li ×2 at 0.1298 0.3193 0.3225
Mn ×2 at 0.4393 0.2869 0.8091
P ×2 at 0.9931 0.8573 0.8500
P ×2 at 0.8314 0.3256 0.8964
P ×2 at 0.9075 0.8051 0.3054
H ×2 at 0.5264 0.6963 0.8638
H ×2 at 0.5856 0.8142 0.6808
H ×2 at 0.8209 0.9616 0.6155
H ×2 at 0.2164 0.9147 0.5345
H ×2 at 0.7041 0.5124 0.4957
H ×2 at 0.1911 0.6410 0.4449
H ×2 at 0.8111 0.4831 0.2149
H ×2 at 0.3934 0.5824 0.7751
H ×2 at 0.3667 0.9841 0.1130
H ×2 at 0.4058 0.9385 0.2730
O ×2 at 0.1274 0.0158 0.7760
O ×2 at 0.8739 0.2640 0.0636
O ×2 at 0.0091 0.1695 0.2862
O ×2 at 0.1991 0.1427 0.0320
O ×2 at 0.0534 0.5212 0.2219
O ×2 at 0.6128 0.3121 0.9415
O ×2 at 0.2725 0.2853 0.6632
O ×2 at 0.0226 0.2364 0.5563
O ×2 at 0.9129 0.1967 0.8425
O ×2 at 0.5812 0.7043 0.7550
O ×2 at 0.2871 0.9915 0.4229
O ×2 at 0.6886 0.4062 0.5824
O ×2 at 0.6890 0.5098 0.1924
O ×2 at 0.4529 0.9280 0.1734
Volume 289.0 Å³ per formula unit, formation energy -5005 kJ/mol

LiMnH2P2O8
Space group Cc (No. 9), 112 atoms in the conventional cell
Cell: a = 10.027 Å, b = 15.745 Å, c = 8.524 Å, β = 122.38 °
Li ×4 at 0.9288 0.8203 0.3353
Li ×4 at 0.4123 0.8041 0.3095
Mn ×4 at 0.5242 0.8938 0.0368
Mn ×4 at 0.5044 0.6434 0.5220
P ×4 at 0.3541 0.5059 0.1805
P ×4 at 0.6792 0.7276 0.2846
P ×4 at 0.1262 0.6857 0.2563
P ×4 at 0.3287 0.9672 0.2088
H ×4 at 0.0925 0.5816 0.0797
H ×4 at 0.7559 0.9585 0.3936
H ×4 at 0.6760 0.6224 0.1120
H ×4 at 0.1373 0.9938 0.4433
O ×4 at 0.9257 0.9216 0.1802
O ×4 at 0.3268 0.5647 0.0189
O ×4 at 0.4755 0.5534 0.3590
O ×4 at 0.3043 0.6991 0.3462
O ×4 at 0.6996 0.9953 0.1726
O ×4 at 0.6065 0.6677 0.1059
O ×4 at 0.6796 0.8172 0.2122
O ×4 at 0.0542 0.6411 0.0624
O ×4 at 0.0413 0.7711 0.2082
O ×4 at 0.0917 0.6290 0.3719
O ×4 at 0.5764 0.7229 0.3634
O ×4 at 0.4660 0.9240 0.2116
O ×4 at 0.7350 0.5321 0.0457
O ×4 at 0.8850 0.5196 0.3806
O ×4 at 0.8508 0.7044 0.4160
O ×4 at 0.2191 0.8946 0.1901
Volume 142.1 Å³ per formula unit, formation energy -2940 kJ/mol

LiMnH2P3O10
Space group P2_1/c (No. 14), 68 atoms in the conventional cell
Cell: a = 8.428 Å, b = 11.577 Å, c = 9.571 Å, β = 116.61 °
Li ×4 at 0.2694 0.8687 0.6745
Mn ×4 at 0.4181 0.1137 0.7048
P ×4 at 0.1422 0.0260 0.8408
P ×4 at 0.2399 0.5262 0.8639
P ×4 at 0.3176 0.3891 0.6515
H ×4 at 0.2656 0.8193 0.0003
H ×4 at 0.5986 0.2734 0.9774
O ×4 at 0.1470 0.9027 0.8001
O ×4 at 0.0551 0.5767 0.7421
O ×4 at 0.2338 0.4997 0.0136
O ×4 at 0.2615 0.1104 0.8206
O ×4 at 0.2584 0.4082 0.7873
O ×4 at 0.1753 0.4688 0.5195
O ×4 at 0.3782 0.6103 0.8713
O ×4 at 0.2939 0.2667 0.6059
O ×4 at 0.6465 0.2291 0.9183
O ×4 at 0.5027 0.9406 0.7978
Volume 208.7 Å³ per formula unit, formation energy -3676 kJ/mol

Li3MnHP2O8
Space group P2_1 (No. 4), 30 atoms in the conventional cell
Cell: a = 4.968 Å, b = 8.316 Å, c = 7.475 Å, β = 103.88 °
Li ×2 at 0.5641 0.8141 0.8048
Li ×2 at 0.6353 0.6567 0.1214
Li ×2 at 0.1079 0.8305 0.5258
Mn ×2 at 0.2651 0.5040 0.7630
P ×2 at 0.6240 0.6317 0.4696
P ×2 at 0.1226 0.8653 0.9622
H ×2 at 0.1719 0.4847 0.2751
O ×2 at 0.6845 0.4948 0.9393
O ×2 at 0.7347 0.7798 0.3859
O ×2 at 0.5761 0.1816 0.4108
O ×2 at 0.4707 0.5296 0.3049
O ×2 at 0.2886 0.7154 0.9421
O ×2 at 0.1325 0.3380 0.9625
O ×2 at 0.0085 0.9211 0.7534
O ×2 at 0.1343 0.0363 0.4137
Volume 149.9 Å³ per formula unit, formation energy -3540 kJ/mol

LiMnH5P2O9
Space group P-1 (No. 2), 36 atoms in the conventional cell
Cell: a = 7.274 Å, b = 7.813 Å, c = 7.841 Å, α = 75.02 °, β = 81.26 °, γ = 62.80 °
Li ×2 at 0.7567 0.2482 0.6845
Mn ×2 at 0.9768 0.7803 0.7793
P ×2 at 0.3324 0.3323 0.9251
P ×2 at 0.2188 0.0234 0.6009
H ×2 at 0.5019 0.7792 0.8369
H ×2 at 0.4757 0.1106 0.7704
H ×2 at 0.7625 0.6038 0.5669
H ×2 at 0.4377 0.7286 0.5555
H ×2 at 0.7208 0.5115 0.4327
O ×2 at 0.8181 0.7544 0.0089
O ×2 at 0.5718 0.6495 0.9199
O ×2 at 0.3951 0.9918 0.7020
O ×2 at 0.0274 0.0282 0.7168
O ×2 at 0.2444 0.5289 0.7973
O ×2 at 0.5221 0.1884 0.8240
O ×2 at 0.8445 0.8001 0.5542
O ×2 at 0.6935 0.5254 0.5555
O ×2 at 0.2982 0.8291 0.5216
Volume 191.3 Å³ per formula unit, formation energy -3339 kJ/mol